Crystal structures (computed, ±1.2 kcal/mol per atom)

### BaZnC4N4S4O7
Space group I-4 (No. 82), 168 atoms in the conventional cell
Cell: a = 16.164 Å, c = 10.854 Å
Ba ×8 at 0.2094 0.2084 0.9961
Zn ×4 at 0.5000 0.5000 0.7525
Zn ×4 at 0.5000 0.0000 0.4967
C ×8 at 0.1307 0.0065 0.0470
C ×8 at 0.6320 0.0506 0.8093
C ×8 at 0.8629 0.9637 0.5500
C ×8 at 0.6353 0.0043 0.2893
S ×8 at 0.5080 0.3176 0.5823
S ×8 at 0.6102 0.7816 0.8053
S ×8 at 0.5686 0.2998 0.0651
S ×8 at 0.3061 0.0024 0.1561
N ×8 at 0.0951 0.0060 0.1411
N ×8 at 0.4115 0.9718 0.8871
N ×8 at 0.0928 0.0162 0.6293
N ×8 at 0.5930 0.0085 0.3753
O ×8 at 0.4078 0.1884 0.3789
O ×8 at 0.3211 0.2335 0.7196
O ×8 at 0.3712 0.2716 0.1551
O ×8 at 0.7114 0.9020 0.1642
O ×8 at 0.7973 0.8355 0.4483
O ×8 at 0.3641 0.1642 0.9059
O ×8 at 0.6499 0.6765 0.2284
Volume 354.5 Å³ per formula unit, formation energy -146 kcal/mol

### Ba3RhC3N3
Space group P6_3/m (No. 176), 20 atoms in the conventional cell
Cell: a = 9.204 Å, c = 5.768 Å
Ba ×6 at 0.0682 0.6905 0.2500
Rh ×2 at 0.6667 0.3333 0.2500
C ×6 at 0.6988 0.5551 0.2500
N ×6 at 0.7250 0.6994 0.2500
Volume 211.6 Å³ per formula unit, formation energy -148 kcal/mol
Same arrangement of atoms: Ba3CoC3N3, Ba3IrC3N3


Crystal structures (±0.03 eV per atom)

BaC2N2S2
Space group C2/c (No. 15), 28 atoms in the conventional cell
Cell: a = 10.102 Å, b = 6.835 Å, c = 8.402 Å, β = 93.25 °
Ba ×4 at 0.5000 0.6022 0.2500
C ×8 at 0.6221 0.8652 0.8984
S ×8 at 0.2928 0.9485 0.1644
N ×8 at 0.5616 0.7305 0.9428
Volume 144.8 Å³ per formula unit, formation energy −3.98 eV per formula unit

Na3BaCPO7
Space group P2_1/m (No. 11), 26 atoms in the conventional cell
Cell: a = 6.895 Å, b = 5.307 Å, c = 9.536 Å, β = 90.03 °
Ba ×2 at 0.7873 0.7500 0.6023
Na ×2 at 0.3380 0.7500 0.9600
Na ×2 at 0.0287 0.2500 0.8039
Na ×2 at 0.4543 0.2500 0.7313
P ×2 at 0.2768 0.7500 0.6169
C ×2 at 0.7602 0.7500 0.9329
O ×2 at 0.3279 0.2500 0.9470
O ×4 at 0.8024 0.9602 0.8745
O ×4 at 0.1503 0.9861 0.6362
O ×2 at 0.4405 0.7500 0.7260
O ×2 at 0.6394 0.2500 0.5338
Volume 174.5 Å³ per formula unit, formation energy −32.54 eV per formula unit